# Mixtures of solids and their lowest-energy products at 0 K (computed, machine-learned potential)

PBr5 + 5 Li ⟶ P + 5 LiBr   -1532 ± 20 kJ/mol
Rh2O3 + CO2: no products of lower energy found
PbO + CeO2: no products of lower energy found
PmI3 + Tb: no products of lower energy found